Crystal structures (computed, from a machine-learned potential, ±0.05 eV/atom)

### Na8N3O
Space group Pm-3m (No. 221), 12 atoms in the conventional cell
Cell: a = 5.731 Å
Na ×8 at 0.7584 0.2416 0.7584
N ×3 at 0.5000 0.0000 0.5000
O ×1 at 0.0000 0.0000 0.0000
Volume 188.2 Å³ per formula unit, formation energy 0.009 eV/atom

---

### K2MgCr2H4O10
Space group P1 (No. 1), 19 atoms in the conventional cell
Cell: a = 5.318 Å, b = 5.445 Å, c = 8.750 Å, α = 78.84 °, β = 82.71 °, γ = 61.17 °
K ×1 at 0.9095 0.5119 0.4954
K ×1 at 0.5146 0.0003 0.7374
Mg ×1 at 0.0661 0.5716 0.0003
Cr ×1 at 0.2752 0.9225 0.2186
Cr ×1 at 0.8923 0.1703 0.9632
H ×1 at 0.4655 0.3821 0.3149
H ×1 at 0.3080 0.6977 0.5442
H ×1 at 0.7348 0.4086 0.2331
H ×1 at 0.2771 0.6423 0.7202
O ×1 at 0.5553 0.5044 0.3032
O ×1 at 0.1542 0.9919 0.4233
O ×1 at 0.4043 0.0458 0.3803
O ×1 at 0.0717 0.7977 0.1518
O ×1 at 0.8848 0.4638 0.8427
O ×1 at 0.9909 0.2818 0.1317
O ×1 at 0.0652 0.8966 0.8510
O ×1 at 0.5408 0.9410 0.0577
O ×1 at 0.5098 0.2273 0.9983
O ×1 at 0.3801 0.5423 0.6327
Volume 217.6 Å³ per formula unit, formation energy -1.528 eV/atom

---

### MgFe6O7F5
Space group P1 (No. 1), 19 atoms in the conventional cell
Cell: a = 5.663 Å, b = 5.861 Å, c = 7.734 Å, α = 106.59 °, β = 99.54 °, γ = 112.82 °
Mg ×1 at 0.9935 0.0057 0.4960
Fe ×1 at 0.3024 0.5561 0.8780
Fe ×1 at 0.6359 0.0291 0.7119
Fe ×1 at 0.3508 0.9627 0.2955
Fe ×1 at 0.6924 0.4192 0.1327
Fe ×1 at 0.9916 0.5203 0.5195
Fe ×1 at 0.0344 0.0273 0.0052
O ×1 at 0.3599 0.6986 0.6793
O ×1 at 0.0328 0.7002 0.3353
O ×1 at 0.7799 0.1896 0.9699
O ×1 at 0.2349 0.8092 0.0363
O ×1 at 0.6459 0.2863 0.3327
O ×1 at 0.9543 0.2961 0.6725
O ×1 at 0.3328 0.3273 0.0043
F ×1 at 0.0985 0.1664 0.3136
F ×1 at 0.3953 0.1562 0.6073
F ×1 at 0.5934 0.8372 0.4036
F ×1 at 0.9156 0.8163 0.6777
F ×1 at 0.7152 0.7035 0.9952
Volume 215.4 Å³ per formula unit, formation energy -2.094 eV/atom

---

### Zr3Ti2Ga3
Space group P6_3/mcm (No. 193), 16 atoms in the conventional cell
Cell: a = 7.902 Å, c = 5.490 Å
Zr ×6 at 0.2417 0.0000 0.2500
Ti ×4 at 0.6667 0.3333 0.0000
Ga ×6 at 0.5985 0.0000 0.2500
Volume 148.5 Å³ per formula unit, formation energy -0.570 eV/atom

---

### SbNS2F6
Space group C2/m (No. 12), 20 atoms in the conventional cell
Cell: a = 9.695 Å, b = 6.541 Å, c = 5.219 Å, β = 90.75 °
Sb ×2 at 0.5000 0.5000 0.0000
S ×4 at 0.6401 0.0000 0.6220
N ×2 at 0.5000 0.0000 0.5000
F ×4 at 0.1103 0.0000 0.7071
F ×8 at 0.6137 0.2970 0.1467
Volume 165.5 Å³ per formula unit, formation energy -1.574 eV/atom

---

### Sr5U5O19
Space group Cm (No. 8), 58 atoms in the conventional cell
Cell: a = 12.520 Å, b = 3.955 Å, c = 17.063 Å, β = 100.71 °
Sr ×2 at 0.3997 0.5000 0.2998
Sr ×2 at 0.2859 0.0000 0.0995
Sr ×2 at 0.2074 0.5000 0.9005
Sr ×2 at 0.0998 0.0000 0.6985
Sr ×2 at 0.0014 0.5000 0.5003
U ×2 at 0.3001 0.5000 0.5984
U ×2 at 0.3972 0.0000 0.7933
U ×2 at 0.2031 0.0000 0.4035
U ×2 at 0.1025 0.5000 0.2105
U ×2 at 0.0007 0.0000 0.9919
O ×2 at 0.4460 0.0000 0.2159
O ×2 at 0.3546 0.5000 0.0260
O ×2 at 0.4495 0.5000 0.5771
O ×2 at 0.0005 0.5000 0.9487
O ×2 at 0.4044 0.5000 0.7246
O ×2 at 0.3509 0.0000 0.3792
O ×2 at 0.2478 0.5000 0.1802
O ×2 at 0.4021 0.5000 0.8683
O ×2 at 0.3048 0.0000 0.5281
O ×2 at 0.2055 0.5000 0.3324
O ×2 at 0.2973 0.0000 0.6713
O ×2 at 0.1977 0.5000 0.4750
O ×2 at 0.0820 0.0000 0.1165
O ×2 at 0.1516 0.5000 0.6229
O ×2 at 0.2516 0.0000 0.8182
O ×2 at 0.0984 0.0000 0.2730
O ×2 at 0.0531 0.0000 0.4222
O ×2 at 0.1539 0.0000 0.9703
O ×2 at 0.0495 0.5000 0.7824
Volume 415.1 Å³ per formula unit, formation energy -3.517 eV/atom